Crystal structures (computed, ±0.05 eV per atom)

LiCuS
Space group P6_3/mmc (No. 194), 6 atoms in the conventional cell
Cell: a = 3.886 Å, c = 6.651 Å
Li ×2 at 0.0000 0.0000 0.5000
Cu ×2 at 0.6667 0.3333 0.7500
S ×2 at 0.6667 0.3333 0.2500
Volume 43.5 Å³ per formula unit, formation energy -2.53 eV per formula unit

Tc3Os
Space group P6_3/mmc (No. 194), 8 atoms in the conventional cell
Cell: a = 5.473 Å, c = 4.351 Å
Tc ×6 at 0.8337 0.1663 0.7500
Os ×2 at 0.6667 0.3333 0.2500
Volume 56.4 Å³ per formula unit, formation energy -0.23 eV per formula unit

Ca8Be5Al3H4Si18O56
Space group P1 (No. 1), 94 atoms in the conventional cell
Cell: a = 4.975 Å, b = 11.821 Å, c = 19.392 Å, α = 89.95 °, β = 89.71 °, γ = 77.88 °
Ca: neighbours 7 O at 2.30–2.76 Å
Be: neighbours 4 O at 1.53–1.68 Å
Al: neighbours 4 O at 1.68–1.76 Å
Si: neighbours 4 O at 1.56–1.70 Å
H: neighbours 1 O at 0.97 Å
O: neighbours 0 to 2 Si at 1.56–1.70 Å, 0 to 1 Be at 1.53–1.68 Å, 0 to 2 Ca at 2.30–2.76 Å, 0 to 1 Al at 1.68–1.76 Å, 0 to 1 H at 0.97 Å
Volume 1114.9 Å³ per formula unit, formation energy -296.30 eV per formula unit

La2HfO5
Space group Pnma (No. 62), 32 atoms in the conventional cell
Cell: a = 11.127 Å, b = 3.932 Å, c = 11.874 Å
La ×4 at 0.6118 0.7500 0.7778
La ×4 at 0.6326 0.7500 0.4372
Hf ×4 at 0.6773 0.7500 0.1169
O ×4 at 0.5034 0.2500 0.3974
O ×4 at 0.5091 0.7500 0.1589
O ×4 at 0.7391 0.2500 0.7670
O ×4 at 0.7301 0.7500 0.9534
O ×4 at 0.7358 0.2500 0.1135
Volume 129.9 Å³ per formula unit, formation energy -30.44 eV per formula unit

Na7Sc2Ti2Si3P3O24
Space group P1 (No. 1), 123 atoms in the conventional cell
Cell: a = 8.893 Å, b = 8.902 Å, c = 21.538 Å, α = 89.70 °, β = 89.78 °, γ = 60.07 °
Na: neighbours 6 to 8 O at 2.35–3.05 Å
Sc: neighbours 6 O at 1.97–2.22 Å
Ti: neighbours 6 O at 1.84–2.10 Å
Si: neighbours 4 O at 1.60–1.66 Å
P: neighbours 4 O at 1.52–1.56 Å
O: neighbours 0 to 1 P at 1.52–1.56 Å, 0 to 1 Ti at 1.84–2.10 Å, 0 to 3 Na at 2.35–3.05 Å, 0 to 1 Si at 1.60–1.66 Å, 0 to 1 Sc at 1.97–2.22 Å
Volume 492.6 Å³ per formula unit, formation energy -121.16 eV per formula unit

Sr2CaMoO6
Space group P2_1/c (No. 14), 20 atoms in the conventional cell
Cell: a = 5.720 Å, b = 5.850 Å, c = 9.933 Å, β = 125.00 °
Sr ×4 at 0.2416 0.5446 0.7514
Ca ×2 at 0.5000 0.0000 0.0000
Mo ×2 at 0.0000 0.0000 0.5000
O ×4 at 0.3093 0.5270 0.2268
O ×4 at 0.1350 0.7684 0.9525
O ×4 at 0.2293 0.1863 0.4600
Volume 136.1 Å³ per formula unit, formation energy -29.31 eV per formula unit

BaSrO2
Space group P4/mmm (No. 123), 4 atoms in the conventional cell
Cell: a = 3.781 Å, c = 5.342 Å
Ba ×1 at 0.0000 0.0000 0.5000
Sr ×1 at 0.5000 0.5000 0.0000
O ×1 at 0.0000 0.0000 0.0000
O ×1 at 0.5000 0.5000 0.5000
Volume 76.4 Å³ per formula unit, formation energy -11.67 eV per formula unit

Na3Co2CuH8S4O17
Space group P2_1 (No. 4), 70 atoms in the conventional cell
Cell: a = 7.481 Å, b = 14.115 Å, c = 7.675 Å, β = 101.31 °
Na ×2 at 0.3643 0.7505 0.7179
Na ×2 at 0.9644 0.9005 0.6845
Na ×2 at 0.0221 0.0938 0.3057
Co ×2 at 0.7335 0.8857 0.1580
Co ×2 at 0.2641 0.1131 0.8388
Cu ×2 at 0.2016 0.7498 0.2207
H ×2 at 0.4539 0.9628 0.2997
H ×2 at 0.5452 0.0368 0.6969
H ×2 at 0.6418 0.0143 0.3705
H ×2 at 0.3568 0.9848 0.6281
H ×2 at 0.1874 0.9786 0.0530
H ×2 at 0.8094 0.0204 0.9415
H ×2 at 0.3045 0.9298 0.9379
H ×2 at 0.6897 0.0684 0.0556
S ×2 at 0.1537 0.8818 0.3658
S ×2 at 0.8455 0.1186 0.6314
S ×2 at 0.9825 0.7486 0.9727
S ×2 at 0.4598 0.7493 0.1112
O ×2 at 0.4697 0.8361 0.9973
O ×2 at 0.5290 0.1628 0.0032
O ×2 at 0.2205 0.9692 0.2847
O ×2 at 0.7805 0.0308 0.7126
O ×2 at 0.0552 0.7484 0.8045
O ×2 at 0.8593 0.8348 0.9609
O ×2 at 0.1368 0.1614 0.0367
O ×2 at 0.2429 0.8814 0.5588
O ×2 at 0.7529 0.1191 0.4391
O ×2 at 0.5863 0.9560 0.3154
O ×2 at 0.4130 0.0428 0.6837
O ×2 at 0.9537 0.9000 0.3647
O ×2 at 0.0451 0.1015 0.6289
O ×2 at 0.2077 0.9769 0.9306
O ×2 at 0.7867 0.0213 0.0632
O ×2 at 0.6471 0.7495 0.2359
O ×2 at 0.6624 0.8099 0.6376
Volume 397.4 Å³ per formula unit, formation energy -45.47 eV per formula unit